## Relaxed crystal structures (calculated, machine-learned potential, ±0.03 eV/atom)

ZnCuP2O7
Space group P2_1/c (No. 14), 44 atoms in the conventional cell
Cell: a = 6.894 Å, b = 8.153 Å, c = 9.108 Å, β = 110.65 °
Zn ×4 at 0.7003 0.9368 0.3275
Cu ×4 at 0.2385 0.0627 0.1177
P ×4 at 0.0590 0.7439 0.7366
P ×4 at 0.5365 0.2385 0.4731
O ×4 at 0.7511 0.2083 0.6059
O ×4 at 0.0922 0.5997 0.1638
O ×4 at 0.5459 0.3984 0.3880
O ×4 at 0.9588 0.0961 0.8683
O ×4 at 0.4999 0.0920 0.3669
O ×4 at 0.3741 0.2480 0.0518
O ×4 at 0.8742 0.7479 0.2919
Volume 119.8 Å³ per formula unit, formation energy −2.149 eV/atom

CuZrP2O12
Space group P1 (No. 1), 16 atoms in the conventional cell
Cell: a = 5.380 Å, b = 5.428 Å, c = 9.233 Å, α = 78.70 °, β = 83.88 °, γ = 60.57 °
Zr ×1 at 0.0052 0.9979 0.0001
Cu ×1 at 0.5250 0.0135 0.5005
P ×1 at 0.6621 0.7267 0.8192
P ×1 at 0.3471 0.2699 0.1808
O ×1 at 0.8074 0.8668 0.8776
O ×1 at 0.1996 0.1323 0.1222
O ×1 at 0.0354 0.8296 0.3856
O ×1 at 0.9320 0.1718 0.6108
O ×1 at 0.7166 0.7408 0.6500
O ×1 at 0.2985 0.2477 0.3505
O ×1 at 0.7905 0.4105 0.8842
O ×1 at 0.2173 0.5868 0.1159
O ×1 at 0.2346 0.7323 0.4663
O ×1 at 0.7207 0.2741 0.5388
O ×1 at 0.3409 0.8898 0.8467
O ×1 at 0.6672 0.1096 0.1508
Volume 230.3 Å³ per formula unit, formation energy −1.869 eV/atom

CuPbO3
Space group P4mm (No. 99), 5 atoms in the conventional cell
Cell: a = 3.767 Å, c = 4.085 Å
Cu ×1 at 0.0000 0.0000 0.0105
Pb ×1 at 0.5000 0.5000 0.5965
O ×1 at 0.0000 0.0000 0.4898
O ×2 at 0.0000 0.5000 0.9517
Volume 58.0 Å³ per formula unit, formation energy −0.533 eV/atom

Cu6PbO8
Space group Fm-3m (No. 225), 60 atoms in the conventional cell
Cell: a = 9.216 Å
Cu ×24 at 0.2500 0.0000 0.7500
Pb ×4 at 0.0000 0.0000 0.0000
O ×32 at 0.6419 0.8581 0.6419
Volume 195.7 Å³ per formula unit, formation energy −0.812 eV/atom

CuPbO2
Space group Imma (No. 74), 16 atoms in the conventional cell
Cell: a = 5.366 Å, b = 8.766 Å, c = 4.734 Å
Cu ×4 at 0.0000 0.0000 0.0000
Pb ×4 at 0.5000 0.2500 0.9908
O ×8 at 0.7500 0.0900 0.2500
Volume 55.7 Å³ per formula unit, formation energy −0.947 eV/atom

Cu6PbO8
Space group C2/m (No. 12), 30 atoms in the conventional cell
Cell: a = 11.149 Å, b = 5.801 Å, c = 5.480 Å, β = 112.09 °
Cu ×4 at 0.7500 0.7500 0.5000
Cu ×4 at 0.7500 0.7500 0.0000
Cu ×2 at 0.5000 0.0000 0.5000
Cu ×2 at 0.0000 0.5000 0.0000
Pb ×2 at 0.0000 0.0000 0.5000
O ×4 at 0.7266 0.0000 0.7418
O ×4 at 0.8009 0.0000 0.2462
O ×8 at 0.9426 0.2753 0.7033
Volume 164.2 Å³ per formula unit, formation energy −0.706 eV/atom

Cu6PbO8
Space group P-1 (No. 2), 15 atoms in the conventional cell
Cell: a = 5.911 Å, b = 5.973 Å, c = 6.023 Å, α = 100.35 °, β = 114.04 °, γ = 111.31 °
Cu ×1 at 0.5000 0.0000 0.5000
Cu ×1 at 0.5000 0.5000 0.5000
Cu ×1 at 0.0000 0.0000 0.5000
Cu ×1 at 0.5000 0.5000 0.0000
Cu ×1 at 0.5000 0.0000 0.0000
Cu ×1 at 0.0000 0.5000 0.0000
Pb ×1 at 0.0000 0.0000 0.0000
O ×2 at 0.4159 0.6704 0.2473
O ×2 at 0.0830 0.2748 0.8045
O ×2 at 0.4515 0.1852 0.2673
O ×2 at 0.9082 0.1776 0.2576
Volume 167.0 Å³ per formula unit, formation energy −0.735 eV/atom

Cu2PbO2
Space group C2/c (No. 15), 20 atoms in the conventional cell
Cell: a = 8.161 Å, b = 8.249 Å, c = 5.996 Å, β = 132.79 °
Cu ×4 at 0.2500 0.7500 0.0000
Cu ×4 at 0.5000 0.5000 0.5000
Pb ×4 at 0.5000 0.1232 0.2500
O ×8 at 0.3286 0.3166 0.2884
Volume 74.1 Å³ per formula unit, formation energy −0.823 eV/atom